Median bond lengths in relaxed crystals (calculated)

bond      neighbours  average length, median (Å)  average length, middle 80% (Å)  crystals  example
Ni(IV)–O  6           1.87                        1.85–1.95                       59        Li2NiP2O8
Pd(IV)–O  6           2.01                        1.96–2.08                       9         Na2PdO3
Pt(IV)–O  6           2.02                        1.99–2.06                       39        Na4PtO4

* * *

Mixtures of solids and their lowest-energy products at 0 K

2 NiO + Pu -> 2 Ni + PuO2   -5.90 ± 0.1 eV
Cr2O3 + Hg: no products of lower energy found
CdF2 + CsF -> CsCdF3   -0.49 ± 0.04 eV
AsF3 + Pt: no products of lower energy found

* * *

NiO + Ho2O3: no products of lower energy found

18 Co2S3 + 11 Os ⟶ 4 Co9S8 + 11 OsS2
Formation energies (eV): Co2S3 −2.5869; Os 0.0000; Co9S8 −8.8594; OsS2 −1.4414.
ΔE = 4×(−8.8594) + 11×(−1.4414) − 18×(−2.5869) − 11×(0.0000) ≈ −4.73 ± 1.4 eV

LiBr + Zn: no products of lower energy found

* * *

Ni–O compounds (±0.7 kcal/mol per atom of the compound)

- NiO: O per Ni 1.00, formation energy per Ni -57 kcal/mol, formation energy per O -57 kcal/mol
- Ni3O4: O per Ni 1.33, formation energy per Ni -59 kcal/mol, formation energy per O -45 kcal/mol

6 NiO + O2 -> 2 Ni3O4: -16 ± 6 kcal/mol, or -8 per O